Relaxed crystal structure (computed, ±0.7 kcal/mol per atom)

MgCr4O8
Space group Cm (No. 8), 26 atoms in the conventional cell
Cell: a = 10.028 Å, b = 5.768 Å, c = 5.843 Å, β = 124.77 °
Mg ×2 at 0.3714 0.0000 0.1232; neighbours 6 O at 1.98–2.07 Å
Cr ×2 at 0.2518 0.5000 0.2587; neighbours 4 O at 1.80–1.86 Å
Cr ×4 at 0.1284 0.7599 0.6321; neighbours 6 O at 1.86–2.07 Å
Cr ×2 at 0.3704 0.0000 0.6481; neighbours 6 O at 1.76–2.11 Å
O ×4 at 0.3804 0.2425 0.3869; neighbours 3 Cr at 1.82–2.11 Å, 1 Mg at 2.04 Å
O ×2 at 0.1225 0.5000 0.3811; neighbours 3 Cr at 1.80–2.07 Å, 1 Mg at 2.07 Å
O ×2 at 0.1232 0.5000 0.8720; neighbours 4 Cr at 1.86–2.09 Å
O ×2 at 0.1409 0.0000 0.4195; neighbours 3 Cr at 1.89–1.91 Å
O ×4 at 0.3607 0.2278 0.8386; neighbours 2 Cr at 1.76–1.92 Å, 1 Mg at 2.07 Å
O ×2 at 0.1331 0.0000 0.8500; neighbours 2 Cr at 1.86 Å, 1 Mg at 1.98 Å
Volume 138.8 Å³ per formula unit, formation energy -641 kcal/mol